Crystal structures of ZnC8N6 (calculated, from a machine-learned potential, ±10 kJ/mol)

A) P-31m, 257.5 Å³ per formula unit, relative energy 38.3 kJ/mol; a = 13.059 Å, c = 5.230 Å
   Zn (0.000, 0.000, 0.000): 6 N at 2.13 Å
   Zn (0.333, 0.667, 0.500): 6 N at 2.12 Å
   C (0.000, 0.666, 0.753): 3 C at 1.40 Å
   C (0.000, 0.773, 0.770): 1 N at 1.16 Å, 1 C at 1.40 Å
   C (0.107, 0.666, 0.734): 1 N at 1.16 Å, 1 C at 1.40 Å
   N (0.000, 0.862, 0.783): 1 C at 1.16 Å, 1 Zn at 2.13 Å
   N (0.196, 0.666, 0.717): 1 C at 1.16 Å, 1 Zn at 2.12 Å
B) Pmna, 206.5 Å³ per formula unit, relative energy 0.0 kJ/mol; a = 7.489 Å, b = 5.291 Å, c = 10.425 Å
   Zn (0.000, 0.500, 0.500): 6 N at 2.12–2.17 Å
   C (0.500, 0.116, 0.749): 1 N at 1.16 Å, 1 C at 1.40 Å
   C (0.500, 0.921, 0.658): 3 C at 1.40 Å
   C (0.660, 0.813, 0.615): 1 N at 1.16 Å, 1 C at 1.40 Å
   N (0.791, 0.722, 0.577): 1 C at 1.16 Å, 1 Zn at 2.12 Å
   N (0.500, 0.275, 0.826): 1 C at 1.16 Å, 1 Zn at 2.17 Å

---

Crystal structures of Mg14ZnCO16 (±5 kcal/mol)

a) Pmm2, 300.2 Å³ per formula unit, relative energy 0.0 kcal/mol; a = 8.490 Å, b = 8.535 Å, c = 4.142 Å
   Mg: 6 O at 2.00–2.33 Å
   Zn: 6 O at 2.01–2.19 Å
   C: 1 O at 1.21 Å
   O: 4 to 6 Mg at 2.00–2.33 Å, 0 to 2 Zn at 2.01–2.19 Å, 0 to 1 C at 1.21 Å
b) P4mm, 299.9 Å³ per formula unit, relative energy 1.1 kcal/mol; a = 8.514 Å, c = 4.137 Å
   Mg: 6 O at 2.00–2.32 Å
   Zn: 6 O at 2.07–2.13 Å
   C: 1 O at 1.21 Å
   O: 4 to 6 Mg at 2.00–2.32 Å, 0 to 2 Zn at 2.07–2.13 Å, 0 to 1 C at 1.21 Å

---

Crystal structures of Mg6ZnCO8 (±7 meV/atom)

1) Amm2, 151.7 Å³ per formula unit, energy above the lowest 11 meV/atom
   Mg: 6 O at 2.07–2.36 Å
   Zn: 6 O at 2.04–2.07 Å
   C: 2 O at 1.35 Å
   O: 0 to 2 Zn at 2.04–2.07 Å, 4 to 6 Mg at 2.07–2.36 Å, 0 to 1 C at 1.35 Å
2) Amm2, 150.8 Å³ per formula unit, energy above the lowest 0 meV/atom
   Mg: 6 O at 2.01–2.37 Å
   Zn: 6 O at 2.06–2.26 Å
   C: 2 O at 1.34 Å
   O: 2 to 6 Mg at 2.01–2.37 Å, 0 to 2 Zn at 2.06–2.26 Å, 0 to 1 C at 1.34 Å

---

Relaxed crystal structures (±0.05 eV/atom)

### Mn3ZnC
Space group Pm-3m (No. 221), 5 atoms in the conventional cell
Cell: a = 3.896 Å
Mn ×3 at 0.5000 0.0000 0.0000; neighbours 2 C at 1.95 Å, 4 Zn at 2.75 Å, 8 Mn at 2.75 Å
Zn ×1 at 0.5000 0.5000 0.5000; neighbours 12 Mn at 2.75 Å
C ×1 at 0.0000 0.0000 0.0000; neighbours 6 Mn at 1.95 Å
Volume 59.1 Å³ per formula unit, formation energy -0.034 eV/atom
Same arrangement of atoms: Mn3SnH, Tm3InN, Mn3AuN, AlTi3N

### In2Te3
Space group I4mm (No. 107), 30 atoms in the conventional cell
Cell: a = 12.197 Å, c = 6.921 Å
In ×4 at 0.5000 0.0000 0.4163; neighbours 4 Te at 2.81–2.93 Å, 2 In at 3.46 Å
In ×8 at 0.1824 0.0000 0.5242; neighbours 4 Te at 2.86–3.41 Å, 2 In at 3.15 Å
Te ×2 at 0.5000 0.5000 0.3983; neighbours 4 Te at 3.09 Å, 4 In at 3.41 Å
Te ×8 at 0.1750 0.8250 0.7998; neighbours 2 In at 2.86 Å, 1 Te at 3.09 Å
Te ×8 at 0.3122 0.0000 0.1805; neighbours 3 In at 2.81–2.93 Å
Volume 171.6 Å³ per formula unit, formation energy -0.010 eV/atom

### RbCdCl3
Space group Pnma (No. 62), 20 atoms in the conventional cell
Cell: a = 8.894 Å, b = 3.994 Å, c = 14.792 Å
Rb ×4 at 0.5713 0.2500 0.6742; neighbours 9 Cl at 3.25–3.75 Å
Cd ×4 at 0.8338 0.2500 0.4434; neighbours 6 Cl at 2.50–2.70 Å
Cl ×4 at 0.9746 0.2500 0.6005; neighbours 3 Cd at 2.64–2.70 Å, 2 Rb at 3.44–3.75 Å
Cl ×4 at 0.3301 0.2500 0.4953; neighbours 2 Cd at 2.63 Å, 3 Rb at 3.32–3.41 Å
Cl ×4 at 0.7854 0.7500 0.7906; neighbours 1 Cd at 2.50 Å, 4 Rb at 3.25–3.28 Å
Volume 131.4 Å³ per formula unit, formation energy -1.776 eV/atom

---

Crystal structures of Zn3C (±7 meV/atom)

A) Amm2, 58.1 Å³ per formula unit, energy above the lowest 0 meV/atom
   Zn: 2 C at 2.14 Å, 3 Zn at 2.61–2.64 Å
   Zn: 2 C at 2.21 Å, 7 Zn at 2.61–2.71 Å
   Zn: 2 C at 1.96 Å, 4 Zn at 2.71 Å
   C: 6 Zn at 1.96–2.21 Å

B) I4mm, 68.3 Å³ per formula unit, energy above the lowest 15 meV/atom
   Zn: 2 C at 2.02 Å, 6 Zn at 2.67–2.84 Å
   Zn: 1 C at 1.96 Å, 4 Zn at 2.84 Å
   C: 5 Zn at 1.96–2.02 Å

---

Crystal structures of ZnH8C4N2O6 (±3 kcal/mol)

1) P2_1/c, 219.7 Å³ per formula unit, relative energy 140.3 kcal/mol; a = 7.630 Å, b = 11.174 Å, c = 10.940 Å, β = 109.6 °
   Zn: 5 O at 1.87–2.25 Å
   H: 0 to 1 H at 0.74 Å, 0 to 1 C at 1.08 Å, 0 to 1 O at 0.99 Å
   C: 1 to 2 O at 1.21–1.50 Å, 0 to 2 N at 1.51–1.55 Å, 0 to 2 H at 1.08 Å
   N: 1 N at 1.23 Å, 1 C at 1.51–1.55 Å
   O: 0 to 1 H at 0.99 Å, 1 to 2 C at 1.21–1.50 Å, 0 to 1 Zn at 1.87–2.25 Å
2) P2_1, 241.0 Å³ per formula unit, relative energy 0.0 kcal/mol; a = 9.258 Å, b = 5.631 Å, c = 9.503 Å, β = 103.3 °
   Zn: 3 O at 1.83–2.04 Å
   H: 0 to 1 N at 1.01–1.05 Å, 0 to 1 C at 1.09 Å, 0 to 1 O at 0.97 Å
   C: 0 to 1 H at 1.09 Å, 1 O at 1.13–1.26 Å, 0 to 1 N at 1.31–1.32 Å
   N: 2 H at 1.01–1.05 Å, 1 C at 1.31–1.32 Å
   O: 0 to 1 C at 1.13–1.26 Å, 0 to 1 H at 0.97 Å, 0 to 1 Zn at 1.83–2.04 Å